# Crystal structure (calculated, from a machine-learned potential, ±5 kJ/mol per atom)

### Pr2Co12P7
Space group P-6 (No. 174), 21 atoms in the conventional cell
Cell: a = 9.062 Å, c = 3.631 Å
Pr ×1 at 0.6667 0.3333 0.5000
Pr ×1 at 0.0000 0.0000 0.0000
Co ×3 at 0.7653 0.7251 0.5000
Co ×3 at 0.7142 0.0984 0.0000
Co ×3 at 0.4856 0.9382 0.5000
Co ×3 at 0.5591 0.7669 0.0000
P ×3 at 0.4401 0.0652 0.0000
P ×1 at 0.3333 0.6667 0.5000
P ×3 at 0.7367 0.9611 0.5000
Volume 258.2 Å³ per formula unit, formation energy -1559 kJ/mol